# Polymorphs of Pb2TeS (calculated, ±3 kJ/mol)

1) Pm, 122.9 Å³ per formula unit, relative energy 17.6 kJ/mol; a = 4.503 Å, b = 4.334 Å, c = 6.297 Å, β = 91.0 °
   Te (0.482, 0.000, 0.013): 6 Pb at 3.11–3.23 Å
   Pb (0.990, 0.500, 0.961): 2 S at 2.77–3.53 Å, 4 Te at 3.11–3.17 Å
   Pb (0.560, 0.000, 0.505): 4 S at 2.84–3.44 Å, 2 Te at 3.11–3.23 Å
   S (0.967, 0.500, 0.521): 6 Pb at 2.77–3.53 Å

2) R-3m, 116.7 Å³ per formula unit, relative energy 0.0 kJ/mol; a = 4.354 Å, c = 21.317 Å
   Te (0.000, 0.000, 0.500): 6 Pb at 3.19 Å
   Pb (0.333, 0.667, 0.408): 3 S at 2.98 Å, 3 Te at 3.19 Å
   S (0.667, 0.333, 0.333): 6 Pb at 2.98 Å


# Polymorphs of MgPb2TeO6 (±1.5 kcal/mol)

a) C2, 125.9 Å³ per formula unit, relative energy 0.0 kcal/mol; a = 9.698 Å, b = 5.633 Å, c = 5.655 Å, β = 125.4 °
   Mg (0.500, 0.508, 0.500): 6 O at 2.05–2.14 Å
   Te (0.500, 0.999, 0.000): 6 O at 1.91–1.93 Å
   Pb (0.251, 0.528, 0.755): 12 O at 2.54–3.08 Å
   O (0.479, 0.233, 0.221): 1 Te at 1.91 Å, 1 Mg at 2.14 Å, 4 Pb at 2.58–3.04 Å
   O (0.740, 0.984, 0.280): 1 Te at 1.91 Å, 1 Mg at 2.07 Å, 4 Pb at 2.59–3.07 Å
   O (0.023, 0.251, 0.790): 1 Te at 1.93 Å, 1 Mg at 2.05 Å, 4 Pb at 2.54–3.08 Å
b) Fm-3m, 124.6 Å³ per formula unit, relative energy 1.6 kcal/mol; a = 7.929 Å
   Mg (0.500, 0.000, 0.000): 6 O at 2.06 Å
   Te (0.000, 0.000, 0.000): 6 O at 1.91 Å
   Pb (0.250, 0.750, 0.750): 12 O at 2.80 Å
   O (0.500, 0.259, 0.000): 1 Te at 1.91 Å, 1 Mg at 2.06 Å, 4 Pb at 2.80 Å


# Lowest-energy products of mixtures of solids, 0 K

3 PbTe + 2 Gd ⟶ 3 Pb + Gd2Te3
Formation energies (kcal/mol): PbTe −16; Gd 0; Pb 0; Gd2Te3 −189.
ΔE = 3×(0) + 1×(−189) − 3×(−16) − 2×(0) = −141 ± 7 kcal/mol

Dy2Te3 + Tl2Te ⟶ 2 DyTlTe2
Formation energies (kcal/mol): Dy2Te3 −191; Tl2Te −17; DyTlTe2 −110.
ΔE = 2×(−110) − 1×(−191) − 1×(−17) = −12 ± 6 kcal/mol

LuF3 + Sc: no products of lower energy found

KBr + Ho: no products of lower energy found


PbTe + Nd2Te3: no products of lower energy found
NaCl + Tc: no products of lower energy found
LaN + Ca: no products of lower energy found
FeCl3 + Nd -> Fe + NdCl3   -628 ± 10 kJ/mol


# Bond lengths by coordination number

- Pb–Te: neighbours 6, average length, median 3.20 Å, average length, middle 80% 3.18–3.26 Å, crystals 30, example CdPbTe2


# Lowest-energy products of mixtures of solids, 0 K

PbTe + Ag: no products of lower energy found
HoI3 + LuI3: no products of lower energy found
6 TiS2 + 5 Tl → Tl4TiS4 + TlTi5S8   −35 ± 18 kcal/mol


PbTe + Lu2Te3: no products of lower energy found
RhF3 + Lu -> Rh + LuF3   -1049 ± 10 kJ/mol
CCl4 + 2 Cd -> C + 2 CdCl2   -647 ± 13 kJ/mol
CCl3 + LuCl3: no products of lower energy found


# Crystal structure (±0.03 eV/atom)

Ni6PbMn2Te3O18
Space group P6_3/m (No. 176), 60 atoms in the conventional cell
Cell: a = 9.247 Å, c = 8.781 Å
Mn ×4 at 0.3333 0.6667 0.0604; neighbours 6 O at 2.13–2.31 Å
Ni ×12 at 0.3484 0.3602 0.0892; neighbours 6 O at 2.01–2.11 Å
Te ×6 at 0.0250 0.6631 0.7500; neighbours 6 O at 1.89–1.98 Å
Pb ×2 at 0.0000 0.0000 0.5000; neighbours 6 O at 2.62 Å
O ×6 at 0.8666 0.4199 0.7500; neighbours 1 Te at 1.98 Å, 2 Ni at 2.11 Å, 2 Mn at 2.31 Å
O ×12 at 0.5225 0.1292 0.0882; neighbours 1 Te at 1.93 Å, 2 Ni at 2.06–2.07 Å, 1 Mn at 2.13 Å
O ×12 at 0.8997 0.6947 0.9088; neighbours 1 Te at 1.93 Å, 2 Ni at 2.04–2.09 Å, 1 Pb at 2.62 Å
O ×6 at 0.8936 0.7085 0.2500; neighbours 1 Te at 1.89 Å, 2 Ni at 2.01 Å
Volume 325.1 Å³ per formula unit, formation energy -1.413 eV/atom


# Coordination of Pb by Te alone, 46 crystal sites

{"neighbours": "4", "share": "2%"}
{"neighbours": "5", "share": "4%"}
{"neighbours": "6", "share": "91%"}
{"neighbours": "8", "share": "2%"}


# Lowest-energy products of mixtures of solids, 0 K

PbTe + Tb2Te3: no products of lower energy found
Sc2Se3 + Ru: no products of lower energy found
3 Tl2S + 2 Sm -> 6 Tl + Sm2S3   −9.33 ± 0.4 eV
PbF2 + 2 K -> Pb + 2 KF   −4.81 ± 0.1 eV
XeF2 + Zn -> Xe + ZnF2   −6.44 ± 0.08 eV
6 CeO2 + 2 Pu -> 3 Ce2O3 + Pu2O3   −5.01 ± 0.4 eV
5 OsS2 + 6 Np -> 5 Os + 2 Np3S5   −24.71 ± 1.8 eV
3 NbBr5 + 5 Ho -> 3 Nb + 5 HoBr3   −24.09 ± 0.5 eV
SnCl2 + Os: no products of lower energy found
2 Re2O7 + 4 Tc -> Re + 3 ReO2 + 4 TcO2   −5.80 ± 0.4 eV